# Solid-state reactions, energies at 0 K (computed)

Lu2Se3 + Nd2Se3 -> 2 NdLuSe3
Formation energies (kJ/mol): Lu2Se3 -1022.5; Nd2Se3 -1063.9; NdLuSe3 -1048.5.
ΔE = 2×(-1048.5) − 1×(-1022.5) − 1×(-1063.9) ≈ -11 ± 30 kJ/mol

LaBr3 + 3 SrBr2 -> Sr3LaBr9
Formation energies (kJ/mol): LaBr3 -885; SrBr2 -710; Sr3LaBr9 -3002.
ΔE = 1×(-3002) − 1×(-885) − 3×(-710) = 13 ± 9 kJ/mol

2 Dy2Se3 + FeSe -> Dy4FeSe7
Formation energies (kJ/mol): Dy2Se3 -1047.3000; FeSe -56.7237; Dy4FeSe7 -2121.8166.
ΔE = 1×(-2121.8166) − 2×(-1047.3000) − 1×(-56.7237) ≈ 30 ± 30 kJ/mol

3 SbF5 + TlF3 -> TlSb3F18
Formation energies (kJ/mol): SbF5 -1347; TlF3 -734; TlSb3F18 -4840.
ΔE = 1×(-4840) − 3×(-1347) − 1×(-734) = -65 ± 15 kJ/mol

Cs2O + 3 Y2O3 -> 2 CsY3O5
Formation energies (kJ/mol): Cs2O -339; Y2O3 -1924; CsY3O5 -3065.
ΔE = 2×(-3065) − 1×(-339) − 3×(-1924) = -19 ± 30 kJ/mol

5 Ca3N2 + 2 Ge3N4 -> 3 Ca5Ge2N6
Formation energies (kJ/mol): Ca3N2 -406.8; Ge3N4 -114.0; Ca5Ge2N6 -1066.4.
ΔE = 3×(-1066.4) − 5×(-406.8) − 2×(-114.0) ≈ -937 ± 130 kJ/mol

2 PbF2 + InF3 -> Pb2InF7
Formation energies (kJ/mol): PbF2 -672; InF3 -1061; Pb2InF7 -2430.
ΔE = 1×(-2430) − 2×(-672) − 1×(-1061) = -25 ± 7 kJ/mol

5 Fe2O3 + 3 Bi2O3 -> 2 Fe5Bi3O12
Formation energies (kJ/mol): Fe2O3 -830; Bi2O3 -572; Fe5Bi3O12 -2870.
ΔE = 2×(-2870) − 5×(-830) − 3×(-572) = 126 ± 60 kJ/mol